Crystal structures (computed, ±1.2 kcal/mol per atom)

Li6Ti9O20
Space group P1 (No. 1), 140 atoms in the conventional cell
Cell: a = 5.901 Å, b = 5.902 Å, c = 48.346 Å, α = 86.52 °, β = 86.52 °, γ = 60.07 °
Li: neighbours 4 to 6 O at 1.87–2.29 Å
Ti: neighbours 6 O at 1.76–2.25 Å, 0 to 2 Ti at 2.89 Å
O: neighbours 2 to 3 Ti at 1.76–2.25 Å, 1 to 2 Li at 1.87–2.29 Å
Volume 363.9 Å³ per formula unit, formation energy -2459 kcal/mol

ErLuPd2
Space group Fm-3m (No. 225), 16 atoms in the conventional cell
Cell: a = 6.835 Å
Er ×4 at 0.0000 0.0000 0.0000
Lu ×4 at 0.0000 0.0000 0.5000
Pd ×8 at 0.2500 0.2500 0.7500
Volume 79.8 Å³ per formula unit, formation energy -88 kcal/mol
Same arrangement of atoms: Ti2NiIn, Ti2MnTc, CrFe2Sn, HfCo2Sn

MgFeBiO3
Space group Pmm2 (No. 25), 6 atoms in the conventional cell
Cell: a = 3.422 Å, b = 3.850 Å, c = 7.195 Å
Mg ×1 at 0.0000 0.0000 0.2698
Fe ×1 at 0.0000 0.5000 0.5526
Bi ×1 at 0.5000 0.0000 0.8814
O ×1 at 0.0000 0.0000 0.5451
O ×1 at 0.5000 0.5000 0.7113
O ×1 at 0.0000 0.5000 0.2812
Volume 94.8 Å³ per formula unit, formation energy -187 kcal/mol

LaPtSi
Space group I4_1md (No. 109), 12 atoms in the conventional cell
Cell: a = 4.250 Å, c = 14.435 Å
La ×4 at 0.0000 0.5000 0.4196
Si ×4 at 0.0000 0.5000 0.0009
Pt ×4 at 0.5000 0.0000 0.3324
Volume 65.2 Å³ per formula unit, formation energy -77 kcal/mol
Same arrangement of atoms: NdGaSi, PrGaSi, LaAlSi, LaNiSi